# Crystal structure (computed, machine-learned potential, ±3 kJ/mol per atom)

C2NBrO
Space group P-1 (No. 2), 10 atoms in the conventional cell
Cell: a = 4.101 Å, b = 6.944 Å, c = 7.325 Å, α = 67.41 °, β = 76.06 °, γ = 83.93 °
C ×2 at 0.1783 0.1973 0.6668; neighbours 1 O at 1.19 Å, 1 C at 1.46 Å, 1 Br at 1.90 Å
C ×2 at 0.2972 0.3362 0.7436; neighbours 1 N at 1.16 Å, 1 C at 1.46 Å
Br ×2 at 0.3190 0.9162 0.7893; neighbours 1 C at 1.90 Å
N ×2 at 0.3992 0.4423 0.8057; neighbours 1 C at 1.16 Å
O ×2 at 0.0130 0.2537 0.5423; neighbours 1 C at 1.19 Å
Volume 93.4 Å³ per formula unit, formation energy 15 kJ/mol


CN3BrO
Space group P1 (No. 1), 12 atoms in the conventional cell
Cell: a = 6.278 Å, b = 6.541 Å, c = 6.932 Å, α = 93.26 °, β = 92.10 °, γ = 92.30 °
C ×1 at 0.4692 0.1139 0.7589; neighbours 1 O at 1.16 Å, 1 N at 1.22 Å
C ×1 at 0.5256 0.8788 0.2466; neighbours 1 O at 1.16 Å, 1 N at 1.22 Å
Br ×1 at 0.4975 0.2896 0.2856; neighbours 1 N at 1.85 Å
Br ×1 at 0.4881 0.7020 0.7617; neighbours 1 N at 1.85 Å
N ×1 at 0.0621 0.0016 0.5239; neighbours 1 N at 1.10 Å
N ×1 at 0.4476 0.0272 0.1755; neighbours 1 C at 1.22 Å, 1 Br at 1.85 Å
N ×1 at 0.5562 0.9639 0.6898; neighbours 1 C at 1.22 Å, 1 Br at 1.85 Å
N ×1 at 0.9711 0.0238 0.3890; neighbours 1 N at 1.10 Å
N ×1 at 0.9525 0.4439 0.9875; neighbours 1 N at 1.10 Å
N ×1 at 0.0429 0.5608 0.0806; neighbours 1 N at 1.10 Å
O ×1 at 0.4015 0.2711 0.8067; neighbours 1 C at 1.16 Å
O ×1 at 0.5878 0.7235 0.2942; neighbours 1 C at 1.16 Å
Volume 141.9 Å³ per formula unit, formation energy -5 kJ/mol